# Crystal structure (computed, ±1.2 kcal/mol per atom)

### Fe21HO32
Space group P1 (No. 1), 54 atoms in the conventional cell
Cell: a = 8.332 Å, b = 8.337 Å, c = 8.342 Å, α = 89.98 °, β = 89.95 °, γ = 89.97 °
Fe ×1 at 0.8677 0.8687 0.3795; neighbours 6 O at 1.92–2.09 Å
Fe ×1 at 0.8676 0.3795 0.8686; neighbours 6 O at 1.92–2.09 Å
Fe ×1 at 0.3833 0.8661 0.8661; neighbours 6 O at 1.93–2.08 Å
Fe ×1 at 0.1360 0.1203 0.3781; neighbours 6 O at 1.91–2.09 Å
Fe ×1 at 0.1356 0.6201 0.8664; neighbours 6 O at 1.92–2.07 Å
Fe ×1 at 0.6215 0.1323 0.8667; neighbours 6 O at 1.92–2.09 Å
Fe ×1 at 0.8697 0.1312 0.6200; neighbours 6 O at 1.92–2.08 Å
Fe ×1 at 0.8696 0.6200 0.1313; neighbours 6 O at 1.92–2.08 Å
Fe ×1 at 0.3836 0.1313 0.1315; neighbours 6 O at 1.93–2.09 Å
Fe ×1 at 0.1357 0.8664 0.6200; neighbours 6 O at 1.92–2.07 Å
Fe ×1 at 0.1355 0.3778 0.1197; neighbours 6 O at 1.91–2.09 Å
Fe ×1 at 0.6214 0.8666 0.1324; neighbours 6 O at 1.92–2.09 Å
Fe ×1 at 0.5023 0.0011 0.5004; neighbours 4 O at 1.86 Å
Fe ×1 at 0.9837 0.5072 0.5072; neighbours 4 O at 1.83–2.01 Å
Fe ×1 at 0.5021 0.5002 0.0010; neighbours 4 O at 1.86 Å
Fe ×1 at 0.7545 0.7523 0.7523; neighbours 4 O at 1.75–1.94 Å
Fe ×1 at 0.2547 0.2493 0.7452; neighbours 4 O at 1.76–1.94 Å
Fe ×1 at 0.7523 0.2479 0.2481; neighbours 4 O at 1.75–1.94 Å
Fe ×1 at 0.2546 0.7448 0.2495; neighbours 4 O at 1.76–1.94 Å
Fe ×1 at 0.0027 0.9995 0.9996; neighbours 4 O at 1.89–1.91 Å
Fe ×1 at 0.5115 0.5009 0.5013; neighbours 4 O at 1.84–1.87 Å
H ×1 at 0.2344 0.4093 0.4044; neighbours 1 O at 0.98 Å
O ×1 at 0.1322 0.1326 0.1328; neighbours 4 Fe at 1.91–2.09 Å
O ×1 at 0.8718 0.8693 0.1308; neighbours 4 Fe at 1.89–2.09 Å
O ×1 at 0.1334 0.8682 0.8681; neighbours 4 Fe at 1.89–2.08 Å
O ×1 at 0.8718 0.1307 0.8693; neighbours 4 Fe at 1.89–2.09 Å
O ×1 at 0.1177 0.1136 0.6161; neighbours 4 Fe at 1.94–2.07 Å
O ×1 at 0.1176 0.6161 0.1134; neighbours 4 Fe at 1.94–2.07 Å
O ×1 at 0.6203 0.1136 0.1136; neighbours 4 Fe at 1.93–2.07 Å
O ×1 at 0.8888 0.8863 0.6174; neighbours 4 Fe at 1.94–2.06 Å
O ×1 at 0.8920 0.3803 0.1174; neighbours 4 Fe at 1.94–2.09 Å
O ×1 at 0.3828 0.8839 0.1148; neighbours 4 Fe at 1.94–2.08 Å
O ×1 at 0.1181 0.8814 0.3802; neighbours 4 Fe at 1.94–2.09 Å
O ×1 at 0.1178 0.3801 0.8812; neighbours 4 Fe at 1.94–2.09 Å
O ×1 at 0.6207 0.8857 0.8859; neighbours 4 Fe at 1.93–2.06 Å
O ×1 at 0.8923 0.1177 0.3804; neighbours 4 Fe at 1.94–2.09 Å
O ×1 at 0.8887 0.6174 0.8864; neighbours 4 Fe at 1.94–2.06 Å
O ×1 at 0.3829 0.1144 0.8843; neighbours 4 Fe at 1.94–2.08 Å
O ×1 at 0.6402 0.6376 0.1107; neighbours 3 Fe at 1.86–1.92 Å
O ×1 at 0.6404 0.1104 0.6378; neighbours 3 Fe at 1.86–1.92 Å
O ×1 at 0.1084 0.6366 0.6367; neighbours 3 Fe at 1.85–1.93 Å
O ×1 at 0.3637 0.3614 0.1117; neighbours 3 Fe at 1.88–1.93 Å
O ×1 at 0.3649 0.8873 0.6364; neighbours 3 Fe at 1.87–1.93 Å
O ×1 at 0.8876 0.3601 0.6396; neighbours 3 Fe at 1.83–1.92 Å
O ×1 at 0.6395 0.3617 0.8910; neighbours 3 Fe at 1.87–1.93 Å
O ×1 at 0.6395 0.8910 0.3618; neighbours 3 Fe at 1.87–1.93 Å
O ×1 at 0.1282 0.3711 0.3705; neighbours 1 H at 0.98 Å, 3 Fe at 2.01–2.09 Å
O ×1 at 0.3648 0.6363 0.8874; neighbours 3 Fe at 1.87–1.93 Å
O ×1 at 0.3640 0.1119 0.3615; neighbours 3 Fe at 1.88–1.93 Å
O ×1 at 0.8876 0.6396 0.3601; neighbours 3 Fe at 1.83–1.92 Å
O ×1 at 0.6390 0.6283 0.6280; neighbours 2 Fe at 1.75–1.84 Å
O ×1 at 0.3714 0.3706 0.6173; neighbours 2 Fe at 1.76–1.86 Å
O ×1 at 0.6370 0.3720 0.3721; neighbours 2 Fe at 1.75–1.85 Å
O ×1 at 0.3697 0.6152 0.3710; neighbours 2 Fe at 1.76–1.87 Å
Volume 579.5 Å³ per formula unit, formation energy -2028 kcal/mol

# Crystal structures

Fe8H10O17
Space group P1 (No. 1), 70 atoms in the conventional cell
Cell: a = 6.002 Å, b = 10.178 Å, c = 10.524 Å, α = 90.27 °, β = 90.27 °, γ = 90.07 °
Fe: neighbours 4 to 6 O at 1.82–2.33 Å
H: neighbours 1 O at 0.96–1.03 Å
O: neighbours 0 to 2 H at 0.96–1.03 Å, 0 to 4 Fe at 1.82–2.33 Å
Volume 321.4 Å³ per formula unit, formation energy -1123 kcal/mol

Fe8H10O17
Space group P1 (No. 1), 70 atoms in the conventional cell
Cell: a = 6.000 Å, b = 9.936 Å, c = 10.782 Å, α = 94.20 °, β = 90.55 °, γ = 90.33 °
Fe: neighbours 4 to 6 O at 1.86–2.28 Å
H: neighbours 1 O at 0.96–1.00 Å
O: neighbours 0 to 2 H at 0.96–1.00 Å, 0 to 3 Fe at 1.86–2.28 Å
Volume 320.5 Å³ per formula unit, formation energy -1124 kcal/mol